Crystal structures (calculated, ±0.03 eV/atom)

### Na6ScNb3Si6O24
Space group P1 (No. 1), 40 atoms in the conventional cell
Cell: a = 8.919 Å, b = 8.929 Å, c = 8.945 Å, α = 119.89 °, β = 90.52 °, γ = 119.36 °
Na ×1 at 0.4952 0.4924 0.4915
Na ×1 at 0.9954 0.5043 0.9925
Na ×1 at 0.5846 0.9657 0.7531
Na ×1 at 0.3786 0.0048 0.2395
Na ×1 at 0.1283 0.3846 0.6186
Na ×1 at 0.8889 0.6436 0.4100
Sc ×1 at 0.1425 0.7900 0.8548
Nb ×1 at 0.6462 0.7883 0.3492
Nb ×1 at 0.8574 0.2104 0.1441
Nb ×1 at 0.3560 0.2161 0.6536
Si ×1 at 0.9649 0.0111 0.7510
Si ×1 at 0.0367 0.9901 0.2540
Si ×1 at 0.5390 0.2898 0.0524
Si ×1 at 0.2498 0.7060 0.4600
Si ×1 at 0.4654 0.7074 0.9516
Si ×1 at 0.7473 0.2928 0.5356
O ×1 at 0.4218 0.6971 0.4133
O ×1 at 0.7259 0.2967 0.0472
O ×1 at 0.5659 0.2899 0.5594
O ×1 at 0.2802 0.6924 0.9528
O ×1 at 0.1292 0.1593 0.7055
O ×1 at 0.0030 0.8532 0.7462
O ×1 at 0.8838 0.8655 0.3205
O ×1 at 0.9761 0.1276 0.2297
O ×1 at 0.5888 0.5001 0.2450
O ×1 at 0.0642 0.5155 0.2840
O ×1 at 0.4367 0.5120 0.7591
O ×1 at 0.9258 0.4673 0.7106
O ×1 at 0.4805 0.2833 0.8709
O ×1 at 0.2458 0.7046 0.6377
O ×1 at 0.5353 0.7054 0.1191
O ×1 at 0.7703 0.2978 0.3556
O ×1 at 0.3780 0.0857 0.0305
O ×1 at 0.2804 0.9242 0.5043
O ×1 at 0.6333 0.9278 0.9880
O ×1 at 0.6985 0.0633 0.4724
O ×1 at 0.7651 0.8639 0.5946
O ×1 at 0.9478 0.1679 0.9383
O ×1 at 0.2301 0.1687 0.4232
O ×1 at 0.0577 0.8334 0.0809
Volume 507.1 Å³ per formula unit, formation energy -2.929 eV/atom

### NaNbSe2O7
Space group Cmc2_1 (No. 36), 44 atoms in the conventional cell
Cell: a = 10.886 Å, b = 7.638 Å, c = 7.324 Å
Na ×4 at 0.5000 0.5307 0.6375
Nb ×4 at 0.5000 0.9859 0.0981
Se ×8 at 0.2951 0.7304 0.3741
O ×8 at 0.3713 0.8258 0.1903
O ×8 at 0.3726 0.8295 0.5549
O ×8 at 0.8594 0.0362 0.3779
O ×4 at 0.5000 0.0912 0.3673
Volume 152.2 Å³ per formula unit, formation energy -1.739 eV/atom

### Na8Nb4Si16O53
Space group P-1 (No. 2), 81 atoms in the conventional cell
Cell: a = 10.525 Å, b = 11.515 Å, c = 11.766 Å, α = 103.61 °, β = 108.60 °, γ = 108.81 °
Na ×2 at 0.1806 0.4764 0.9300
Na ×2 at 0.1947 0.9756 0.4306
Na ×2 at 0.8103 0.8239 0.7916
Na ×2 at 0.8148 0.3236 0.2899
Nb ×2 at 0.0608 0.1850 0.9341
Nb ×2 at 0.0619 0.6857 0.4346
Si ×2 at 0.6044 0.6335 0.3784
Si ×2 at 0.6033 0.1334 0.8787
Si ×2 at 0.8215 0.7916 0.2884
Si ×2 at 0.8180 0.2913 0.7889
Si ×2 at 0.1837 0.4570 0.4583
Si ×2 at 0.1827 0.9552 0.9562
Si ×2 at 0.2544 0.4710 0.2246
Si ×2 at 0.2537 0.9708 0.7250
O ×2 at 0.8197 0.9357 0.3228
O ×2 at 0.8179 0.4362 0.8277
O ×2 at 0.1893 0.4148 0.3186
O ×2 at 0.1887 0.9095 0.8168
O ×2 at 0.2277 0.3531 0.1065
O ×2 at 0.2292 0.8560 0.6050
O ×2 at 0.8124 0.7336 0.1469
O ×2 at 0.8087 0.2368 0.6469
O ×2 at 0.1927 0.6026 0.5068
O ×2 at 0.1930 0.1015 0.0024
O ×2 at 0.6642 0.7795 0.5077
O ×2 at 0.6645 0.2807 0.0071
O ×2 at 0.4299 0.5693 0.3150
O ×2 at 0.4289 0.0686 0.8173
O ×2 at 0.9686 0.8082 0.4008
O ×2 at 0.9634 0.3060 0.9015
O ×2 at 0.0324 0.8486 0.9450
O ×2 at 0.0343 0.3481 0.4466
O ×2 at 0.9244 0.0429 0.7948
O ×2 at 0.9273 0.5432 0.2947
O ×2 at 0.6724 0.6893 0.2895
O ×2 at 0.6674 0.1872 0.7867
O ×2 at 0.3271 0.9539 0.0622
O ×2 at 0.3290 0.4557 0.5629
O ×2 at 0.6064 0.7479 0.5883
O ×2 at 0.6084 0.2505 0.0892
O ×1 at 0.5000 0.0000 0.5000
Volume 1184.9 Å³ per formula unit, formation energy -2.594 eV/atom